Relaxed crystal structures (computed, machine-learned potential, ±0.03 eV/atom)

BaEuDySbO6
Space group P4_2/nnm (No. 134), 40 atoms in the conventional cell, origin choice 2
Cell: a = 8.343 Å, c = 8.277 Å
Ba ×4 at 0.7500 0.7500 0.7500; neighbours 12 O at 2.78–3.13 Å
Eu ×2 at 0.7500 0.2500 0.2500; neighbours 8 O at 2.76 Å
Eu ×2 at 0.2500 0.7500 0.2500; neighbours 12 O at 2.59–3.11 Å
Dy ×4 at 0.5000 0.5000 0.5000; neighbours 6 O at 2.22 Å
Sb ×4 at 0.0000 0.0000 0.0000; neighbours 6 O at 1.98 Å
O ×8 at 0.9693 0.0307 0.7650; neighbours 1 Sb at 1.98 Å, 1 Dy at 2.22 Å, 1 Eu at 2.59 Å, 2 Ba at 2.97 Å
O ×16 at 0.7645 0.0017 0.0301; neighbours 1 Sb at 1.98 Å, 1 Dy at 2.22 Å, 2 Eu at 2.76–3.11 Å, 2 Ba at 2.78–3.13 Å
Volume 144.0 Å³ per formula unit, formation energy -3.011 eV/atom

---

BaNdMn4O12
Space group P4/mmm (No. 123), 18 atoms in the conventional cell
Cell: a = 5.304 Å, c = 7.488 Å
Ba ×1 at 0.5000 0.5000 0.0000; neighbours 12 O at 2.65–2.79 Å
Nd ×1 at 0.0000 0.0000 0.5000; neighbours 12 O at 2.51–2.65 Å
Mn ×4 at 0.0000 0.5000 0.7543; neighbours 6 O at 1.84–1.90 Å
O ×8 at 0.2422 0.2422 0.7316; neighbours 2 Mn at 1.88 Å, 1 Nd at 2.51 Å, 1 Ba at 2.79 Å
O ×2 at 0.0000 0.5000 0.5000; neighbours 2 Mn at 1.90 Å, 2 Nd at 2.65 Å
O ×2 at 0.0000 0.5000 0.0000; neighbours 2 Mn at 1.84 Å, 2 Ba at 2.65 Å
Volume 210.7 Å³ per formula unit, formation energy -1.841 eV/atom

---

K2PtTe2
Space group Immm (No. 71), 10 atoms in the conventional cell
Cell: a = 3.941 Å, b = 7.815 Å, c = 10.171 Å
K ×4 at 0.5000 0.5000 0.7945; neighbours 6 Te at 3.47–3.59 Å, 2 Pt at 3.59 Å, 7 K at 3.94–4.47 Å
Te ×4 at 0.0000 0.7756 0.0000; neighbours 2 Pt at 2.64 Å, 6 K at 3.47–3.59 Å
Pt ×2 at 0.5000 0.0000 0.0000; neighbours 4 Te at 2.64 Å, 4 K at 3.59 Å
Volume 156.6 Å³ per formula unit, formation energy -0.878 eV/atom

---

SrSn2Cl6O5
Space group P1 (No. 1), 28 atoms in the conventional cell
Cell: a = 9.245 Å, b = 9.494 Å, c = 10.503 Å, α = 83.18 °, β = 76.03 °, γ = 60.99 °
Sr ×1 at 0.0862 0.8238 0.7511; neighbours 7 O at 2.28–3.23 Å, 2 Cl at 3.17 Å
Sr ×1 at 0.9120 0.1762 0.2503; neighbours 7 O at 2.28–3.23 Å, 2 Cl at 3.17 Å
Sn ×1 at 0.6339 0.2028 0.8792; neighbours 1 O at 1.86 Å, 3 Cl at 2.30–2.37 Å
Sn ×1 at 0.1676 0.1986 0.6203; neighbours 1 O at 1.86 Å, 3 Cl at 2.30–2.37 Å
Sn ×1 at 0.3653 0.7992 0.1208; neighbours 1 O at 1.86 Å, 3 Cl at 2.30–2.37 Å
Sn ×1 at 0.8338 0.7993 0.3796; neighbours 1 O at 1.86 Å, 3 Cl at 2.30–2.37 Å
Cl ×1 at 0.6143 0.3861 0.7082; neighbours 1 Sn at 2.32 Å
Cl ×1 at 0.0055 0.3821 0.7908; neighbours 1 Sn at 2.32 Å
Cl ×1 at 0.3864 0.6155 0.2916; neighbours 1 Sn at 2.32 Å
Cl ×1 at 0.9967 0.6163 0.2089; neighbours 1 Sn at 2.32 Å
Cl ×1 at 0.3682 0.2297 0.9642; neighbours 1 Sn at 2.30 Å
Cl ×1 at 0.4081 0.2228 0.5357; neighbours 1 Sn at 2.30 Å
Cl ×1 at 0.6296 0.7754 0.0352; neighbours 1 Sn at 2.30 Å
Cl ×1 at 0.5950 0.7719 0.4638; neighbours 1 Sn at 2.30 Å
Cl ×1 at 0.3294 0.6792 0.9533; neighbours 1 Sn at 2.37 Å, 1 Sr at 3.17 Å
Cl ×1 at 0.9886 0.6795 0.5479; neighbours 1 Sn at 2.37 Å, 1 Sr at 3.17 Å
Cl ×1 at 0.6707 0.3220 0.0469; neighbours 1 Sn at 2.37 Å, 1 Sr at 3.17 Å
Cl ×1 at 0.0128 0.3194 0.4521; neighbours 1 Sn at 2.37 Å, 1 Sr at 3.17 Å
O ×1 at 0.8086 0.9966 0.8317; neighbours 1 Sn at 1.86 Å, 1 Sr at 2.28 Å
O ×1 at 0.1955 0.9933 0.6686; neighbours 1 Sn at 1.86 Å, 1 Sr at 2.28 Å
O ×1 at 0.1895 0.0048 0.1688; neighbours 1 Sn at 1.86 Å, 1 Sr at 2.28 Å
O ×1 at 0.8041 0.0052 0.3318; neighbours 1 Sn at 1.86 Å, 1 Sr at 2.28 Å
O ×1 at 0.9668 0.9689 0.0423; neighbours 1 O at 1.21 Å, 2 Sr at 2.90–3.22 Å
O ×1 at 0.0629 0.9686 0.4585; neighbours 1 O at 1.21 Å, 2 Sr at 2.90–3.23 Å
O ×1 at 0.0321 0.0313 0.9583; neighbours 1 O at 1.21 Å, 2 Sr at 2.90–3.23 Å
O ×1 at 0.9356 0.0316 0.5423; neighbours 1 O at 1.21 Å, 2 Sr at 2.90–3.22 Å
O ×1 at 0.2570 0.4877 0.7484; neighbours 1 Sr at 2.79 Å
O ×1 at 0.7439 0.5123 0.2493; neighbours 1 Sr at 2.79 Å
Volume 391.2 Å³ per formula unit, formation energy -0.978 eV/atom